Relaxed crystal structures (computed, from a machine-learned potential, ±3 kJ/mol per atom)

### Li9Co5Mn2O16
Space group P1 (No. 1), 32 atoms in the conventional cell
Cell: a = 2.839 Å, b = 4.952 Å, c = 19.342 Å, α = 92.59 °, β = 93.31 °, γ = 105.19 °
Li ×1 at 0.3414 0.5590 0.0666; neighbours 6 O at 1.99–2.19 Å
Li ×1 at 0.9662 0.6876 0.1912; neighbours 6 O at 2.06–2.17 Å
Li ×1 at 0.5712 0.8027 0.3151; neighbours 6 O at 1.95–2.17 Å
Li ×1 at 0.2038 0.9255 0.4419; neighbours 6 O at 2.00–2.26 Å
Li ×1 at 0.8045 0.0760 0.5564; neighbours 6 O at 1.98–2.23 Å
Li ×1 at 0.4123 0.1937 0.6834; neighbours 6 O at 1.96–2.17 Å
Li ×1 at 0.0349 0.3189 0.8079; neighbours 6 O at 2.00–2.19 Å
Li ×1 at 0.6878 0.4391 0.9372; neighbours 6 O at 2.03–2.15 Å
Li ×1 at 0.4823 0.4988 0.4991; neighbours 6 O at 1.99–2.13 Å
Mn ×1 at 0.0242 0.0053 0.0025; neighbours 6 O at 1.89–2.15 Å
Mn ×1 at 0.3515 0.8727 0.8725; neighbours 6 O at 1.89–2.15 Å
Co ×1 at 0.6622 0.1275 0.1284; neighbours 6 O at 1.90–1.95 Å
Co ×1 at 0.2647 0.2447 0.2519; neighbours 6 O at 1.89–1.93 Å
Co ×1 at 0.8688 0.3630 0.3781; neighbours 6 O at 1.77–1.97 Å
Co ×1 at 0.1093 0.6361 0.6204; neighbours 6 O at 1.77–1.96 Å
Co ×1 at 0.7138 0.7503 0.7468; neighbours 6 O at 1.89–1.95 Å
O ×1 at 0.7167 0.2731 0.0375; neighbours 2 Mn at 1.89–2.12 Å, 1 Co at 1.93 Å, 3 Li at 1.99–2.15 Å
O ×1 at 0.2872 0.3714 0.1600; neighbours 3 Co at 1.91 Å, 3 Li at 2.06–2.17 Å
O ×1 at 0.8903 0.4900 0.2829; neighbours 3 Co at 1.91–1.97 Å, 3 Li at 2.06–2.17 Å
O ×1 at 0.5026 0.6107 0.4014; neighbours 2 Co at 1.86–1.91 Å, 4 Li at 1.95–2.26 Å
O ×1 at 0.1545 0.7847 0.5387; neighbours 1 Co at 1.77 Å, 5 Li at 1.98–2.13 Å
O ×1 at 0.7362 0.8803 0.6565; neighbours 3 Co at 1.89–1.94 Å, 3 Li at 2.06–2.20 Å
O ×1 at 0.3462 0.0030 0.7788; neighbours 2 Co at 1.93–1.95 Å, 1 Mn at 1.95 Å, 3 Li at 2.06–2.19 Å
O ×1 at 0.0511 0.1451 0.9090; neighbours 3 Mn at 1.91–2.15 Å, 3 Li at 2.03–2.17 Å
O ×1 at 0.0302 0.8754 0.0966; neighbours 2 Co at 1.93–1.95 Å, 1 Mn at 1.96 Å, 3 Li at 2.07–2.19 Å
O ×1 at 0.6360 0.9967 0.2196; neighbours 3 Co at 1.90–1.93 Å, 3 Li at 2.06–2.13 Å
O ×1 at 0.2387 0.1181 0.3427; neighbours 3 Co at 1.89–1.95 Å, 3 Li at 2.09–2.18 Å
O ×1 at 0.8427 0.2160 0.4601; neighbours 1 Co at 1.77 Å, 5 Li at 2.00–2.08 Å
O ×1 at 0.4951 0.3884 0.5970; neighbours 2 Co at 1.87–1.90 Å, 4 Li at 1.96–2.23 Å
O ×1 at 0.0895 0.5084 0.7152; neighbours 3 Co at 1.90–1.96 Å, 3 Li at 2.06–2.17 Å
O ×1 at 0.6603 0.6050 0.8380; neighbours 2 Mn at 1.89–2.11 Å, 1 Co at 1.94 Å, 3 Li at 2.00–2.13 Å
O ×1 at 0.3240 0.7327 0.9664; neighbours 3 Mn at 1.90–2.15 Å, 3 Li at 2.03–2.16 Å
Volume 261.5 Å³ per formula unit, formation energy -5649 kJ/mol

### Li7Co3Mn2O12
Space group C2 (No. 5), 48 atoms in the conventional cell
Cell: a = 4.948 Å, b = 8.442 Å, c = 9.558 Å, β = 99.32 °
Li ×2 at 0.5000 0.6657 0.0000; neighbours 6 O at 2.03–2.05 Å
Li ×4 at 0.2555 0.1676 0.7739; neighbours 6 O at 1.91–2.29 Å
Li ×4 at 0.2723 0.8265 0.7746; neighbours 6 O at 1.92–2.37 Å
Li ×4 at 0.7600 0.0065 0.7711; neighbours 6 O at 1.92–2.28 Å
Mn ×2 at 0.5000 0.5000 0.5000; neighbours 6 O at 1.94–2.11 Å
Mn ×2 at 0.5000 0.8367 0.5000; neighbours 6 O at 1.86–1.94 Å
Co ×2 at 0.5000 0.1653 0.5000; neighbours 6 O at 1.91–1.94 Å
Co ×2 at 0.5000 0.9998 0.0000; neighbours 6 O at 1.90–1.92 Å
Co ×2 at 0.5000 0.3343 0.0000; neighbours 6 O at 1.90 Å
O ×4 at 0.3664 0.6688 0.6088; neighbours 2 Mn at 1.94 Å, 1 Co at 1.94 Å, 3 Li at 2.18–2.28 Å
O ×4 at 0.3902 0.1676 0.1119; neighbours 2 Co at 1.90 Å, 4 Li at 1.91–2.05 Å
O ×4 at 0.3632 0.3311 0.6068; neighbours 2 Mn at 1.92–1.94 Å, 1 Co at 1.92 Å, 3 Li at 2.24–2.37 Å
O ×4 at 0.4010 0.9975 0.6154; neighbours 2 Mn at 1.86–2.11 Å, 1 Co at 1.91 Å, 3 Li at 2.13–2.29 Å
O ×4 at 0.3555 0.8440 0.1113; neighbours 2 Co at 1.90 Å, 4 Li at 1.92–2.04 Å
O ×4 at 0.8577 0.9893 0.1133; neighbours 2 Co at 1.90–1.92 Å, 4 Li at 1.92–2.04 Å
Volume 197.0 Å³ per formula unit, formation energy -4365 kJ/mol

### Li3CoMn2O6
Space group C2/m (No. 12), 24 atoms in the conventional cell
Cell: a = 9.597 Å, b = 2.808 Å, c = 8.703 Å, β = 117.32 °
Li ×4 at 0.1699 0.5000 0.8523; neighbours 6 O at 1.97–2.31 Å
Li ×2 at 0.0000 0.0000 0.5000; neighbours 6 O at 2.04–2.40 Å
Mn ×4 at 0.3279 0.0000 0.6771; neighbours 6 O at 1.92–2.31 Å, 2 Mn at 2.81 Å
Co ×2 at 0.0000 0.0000 0.0000; neighbours 6 O at 1.92–1.96 Å
O ×4 at 0.6527 0.0000 0.0697; neighbours 2 Co at 1.92 Å, 3 Li at 1.97–2.07 Å, 1 Mn at 2.12 Å
O ×4 at 0.9837 0.0000 0.7667; neighbours 2 Mn at 1.94 Å, 1 Co at 1.96 Å, 3 Li at 2.12–2.40 Å
O ×4 at 0.8261 0.5000 0.4113; neighbours 3 Mn at 1.92–2.31 Å, 3 Li at 2.04–2.31 Å
Volume 104.2 Å³ per formula unit, formation energy -2349 kJ/mol